Relaxed crystal structures (computed, from a machine-learned potential, ±0.03 eV per atom)

MgI2O6
Space group P2_1 (No. 4), 18 atoms in the conventional cell
Cell: a = 5.478 Å, b = 5.074 Å, c = 9.432 Å, β = 90.29 °
Mg ×2 at 0.2660 0.9188 0.2547; neighbours 6 O at 2.05–2.11 Å
I ×2 at 0.2328 0.0088 0.6003; neighbours 3 O at 1.80 Å
I ×2 at 0.7612 0.9931 0.0676; neighbours 3 O at 1.80 Å
O ×2 at 0.4119 0.2038 0.7222; neighbours 1 I at 1.80 Å, 1 Mg at 2.08 Å
O ×2 at 0.3459 0.1346 0.4342; neighbours 1 I at 1.80 Å, 1 Mg at 2.06 Å
O ×2 at 0.0495 0.6923 0.3927; neighbours 1 I at 1.81 Å, 1 Mg at 2.11 Å
O ×2 at 0.9691 0.1434 0.1935; neighbours 1 I at 1.81 Å, 1 Mg at 2.07 Å
O ×2 at 0.8336 0.2034 0.9200; neighbours 1 I at 1.80 Å, 1 Mg at 2.05 Å
O ×2 at 0.5143 0.6549 0.8736; neighbours 1 I at 1.81 Å, 1 Mg at 2.09 Å
Volume 131.1 Å³ per formula unit, formation energy −9.38 eV per formula unit

---

MgIO12
Space group P1 (No. 1), 28 atoms in the conventional cell
Cell: a = 7.003 Å, b = 7.829 Å, c = 8.803 Å, α = 89.54 °, β = 89.98 °, γ = 81.60 °
Mg ×1 at 0.5906 0.9676 0.5276; neighbours 7 O at 1.92–2.51 Å
Mg ×1 at 0.0905 0.4680 0.4723; neighbours 7 O at 1.92–2.50 Å
I ×1 at 0.2960 0.2953 0.7232; neighbours 6 O at 1.80–1.95 Å
I ×1 at 0.7954 0.7990 0.2767; neighbours 6 O at 1.80–1.95 Å
O ×1 at 0.4243 0.3506 0.9039; neighbours 1 I at 1.91 Å
O ×1 at 0.9232 0.8567 0.0957; neighbours 1 I at 1.91 Å
O ×1 at 0.2613 0.1276 0.8774; neighbours 1 I at 1.92 Å
O ×1 at 0.7607 0.6330 0.1233; neighbours 1 I at 1.92 Å
O ×1 at 0.1187 0.2386 0.5883; neighbours 1 I at 1.82 Å, 1 Mg at 2.04 Å
O ×1 at 0.6186 0.7401 0.4119; neighbours 1 I at 1.82 Å, 1 Mg at 2.04 Å
O ×1 at 0.3003 0.4984 0.6242; neighbours 1 I at 1.81 Å, 1 Mg at 2.03 Å
O ×1 at 0.7996 0.0007 0.3750; neighbours 1 I at 1.81 Å, 1 Mg at 2.03 Å
O ×1 at 0.5099 0.1690 0.6466; neighbours 1 I at 1.80 Å, 1 Mg at 1.92 Å
O ×1 at 0.0096 0.6718 0.3537; neighbours 1 I at 1.80 Å, 1 Mg at 1.92 Å
O ×1 at 0.1088 0.3914 0.8750; neighbours 1 I at 1.95 Å
O ×1 at 0.6078 0.8968 0.1244; neighbours 1 I at 1.95 Å
O ×1 at 0.5487 0.8146 0.7746; neighbours 1 O at 1.26 Å, 1 Mg at 2.51 Å
O ×1 at 0.0480 0.3197 0.2263; neighbours 1 O at 1.26 Å, 1 Mg at 2.50 Å
O ×1 at 0.7157 0.8347 0.8171; neighbours 2 O at 1.26 Å
O ×1 at 0.2147 0.3404 0.1830; neighbours 2 O at 1.26 Å
O ×1 at 0.8426 0.5313 0.6466; neighbours 1 O at 1.27 Å, 1 Mg at 2.32 Å
O ×1 at 0.3424 0.0341 0.3534; neighbours 1 O at 1.27 Å, 1 Mg at 2.32 Å
O ×1 at 0.7646 0.3737 0.4669; neighbours 1 O at 1.26 Å, 1 Mg at 2.50 Å
O ×1 at 0.2649 0.8733 0.5332; neighbours 1 O at 1.26 Å, 1 Mg at 2.50 Å
O ×1 at 0.7213 0.4406 0.5939; neighbours 2 O at 1.26–1.27 Å
O ×1 at 0.2212 0.9425 0.4062; neighbours 2 O at 1.26–1.27 Å
O ×1 at 0.8162 0.8992 0.7169; neighbours 1 O at 1.27 Å, 1 Mg at 2.30 Å
O ×1 at 0.3160 0.4032 0.2827; neighbours 1 O at 1.27 Å, 1 Mg at 2.31 Å
Volume 238.7 Å³ per formula unit, formation energy 0.50 eV per formula unit

---

MgI2O6
Space group P2_12_12_1 (No. 19), 36 atoms in the conventional cell
Cell: a = 5.349 Å, b = 5.582 Å, c = 17.551 Å
Mg ×4 at 0.1994 0.6811 0.6053; neighbours 6 O at 2.05–2.39 Å
I ×4 at 0.5142 0.6532 0.9242; neighbours 3 O at 1.81–1.84 Å
I ×4 at 0.7449 0.7427 0.7052; neighbours 3 O at 1.81 Å
O ×4 at 0.6195 0.5232 0.8336; neighbours 1 I at 1.84 Å, 1 Mg at 2.39 Å
O ×4 at 0.5204 0.5415 0.6609; neighbours 1 I at 1.82 Å, 1 Mg at 2.12 Å
O ×4 at 0.0134 0.5451 0.7055; neighbours 1 I at 1.81 Å, 1 Mg at 2.16 Å
O ×4 at 0.8729 0.6040 0.4761; neighbours 1 I at 1.81 Å, 1 Mg at 2.08 Å
O ×4 at 0.3653 0.6136 0.3806; neighbours 1 I at 1.82 Å, 1 Mg at 2.14 Å
O ×4 at 0.2777 0.6499 0.0550; neighbours 1 I at 1.82 Å, 1 Mg at 2.05 Å
Volume 131.0 Å³ per formula unit, formation energy −8.93 eV per formula unit

---

MgI2O6
Space group P3 (No. 143), 9 atoms in the conventional cell
Cell: a = 5.578 Å, c = 4.735 Å
Mg ×1 at 0.6667 0.3333 0.4256; neighbours 6 O at 2.07–2.11 Å
I ×1 at 0.0000 0.0000 0.4748; neighbours 3 O at 1.81 Å
I ×1 at 0.3333 0.6667 0.0054; neighbours 3 O at 1.80 Å
O ×3 at 0.3160 0.0827 0.6599; neighbours 1 I at 1.81 Å, 1 Mg at 2.07 Å
O ×3 at 0.0228 0.5986 0.1891; neighbours 1 I at 1.80 Å, 1 Mg at 2.11 Å
Volume 127.6 Å³ per formula unit, formation energy −9.19 eV per formula unit

---

MgI2O16
Space group P-1 (No. 2), 38 atoms in the conventional cell
Cell: a = 7.516 Å, b = 8.395 Å, c = 10.674 Å, α = 89.95 °, β = 83.39 °, γ = 89.73 °
Mg ×1 at 0.5000 0.5000 0.0000; neighbours 6 O at 1.88–2.31 Å
Mg ×1 at 0.0000 0.0000 0.5000; neighbours 6 O at 1.88–2.31 Å
I ×2 at 0.4480 0.4684 0.6768; neighbours 4 O at 1.75–1.80 Å
I ×2 at 0.0512 0.9699 0.8235; neighbours 4 O at 1.76–1.80 Å
O ×2 at 0.8823 0.4466 0.8393; neighbours 1 O at 1.20 Å
O ×2 at 0.6170 0.9463 0.6584; neighbours 1 O at 1.20 Å
O ×2 at 0.5564 0.6185 0.5805; neighbours 1 I at 1.77 Å
O ×2 at 0.9366 0.1169 0.9205; neighbours 1 I at 1.77 Å
O ×2 at 0.5639 0.2857 0.6734; neighbours 1 I at 1.76 Å
O ×2 at 0.9434 0.7843 0.8267; neighbours 1 I at 1.76 Å
O ×2 at 0.5371 0.4553 0.1677; neighbours 1 I at 1.80 Å, 1 Mg at 1.88 Å
O ×2 at 0.9681 0.9539 0.3318; neighbours 1 I at 1.80 Å, 1 Mg at 1.88 Å
O ×2 at 0.2173 0.4524 0.6671; neighbours 1 I at 1.75 Å
O ×2 at 0.2827 0.9604 0.8324; neighbours 1 I at 1.76 Å
O ×2 at 0.5552 0.7620 0.0250; neighbours 1 O at 1.20 Å, 1 Mg at 2.26 Å
O ×2 at 0.9413 0.2610 0.4732; neighbours 1 O at 1.20 Å, 1 Mg at 2.26 Å
O ×2 at 0.1983 0.5429 0.0569; neighbours 1 O at 1.20 Å, 1 Mg at 2.31 Å
O ×2 at 0.3017 0.0450 0.4453; neighbours 1 O at 1.20 Å, 1 Mg at 2.31 Å
O ×2 at 0.5855 0.8607 0.9435; neighbours 1 O at 1.20 Å
O ×2 at 0.9155 0.3614 0.5538; neighbours 1 O at 1.20 Å
Volume 334.5 Å³ per formula unit, formation energy −4.64 eV per formula unit

---

Sr8MgP4I4O16
Space group P-1 (No. 2), 33 atoms in the conventional cell
Cell: a = 8.488 Å, b = 8.916 Å, c = 9.659 Å, α = 89.78 °, β = 64.44 °, γ = 89.60 °
Sr ×2 at 0.4536 0.1980 0.1409; neighbours 7 O at 2.49–2.73 Å, 1 I at 3.48 Å
Sr ×2 at 0.0418 0.6941 0.8643; neighbours 7 O at 2.54–2.75 Å, 1 I at 3.30 Å
Sr ×2 at 0.9688 0.1693 0.7638; neighbours 5 O at 2.46–2.78 Å, 3 I at 3.25–3.79 Å
Sr ×2 at 0.5284 0.6685 0.2448; neighbours 5 O at 2.49–2.82 Å, 3 I at 3.43–3.54 Å
Mg ×1 at 0.5000 0.0000 0.5000; neighbours 2 I at 3.32 Å
P ×2 at 0.7448 0.4468 0.9573; neighbours 4 O at 1.53–1.55 Å
P ×2 at 0.7501 0.9462 0.0461; neighbours 4 O at 1.53 Å
I ×2 at 0.7060 0.6247 0.5040; neighbours 4 Sr at 3.40–3.54 Å
I ×2 at 0.8500 0.1754 0.4854; neighbours 4 Sr at 3.25–3.79 Å, 1 Mg at 3.32 Å
O ×2 at 0.6581 0.4196 0.1327; neighbours 1 P at 1.55 Å, 3 Sr at 2.50–2.75 Å
O ×2 at 0.8369 0.9198 0.8707; neighbours 1 P at 1.55 Å, 3 Sr at 2.51–2.73 Å
O ×2 at 0.2834 0.3885 0.0719; neighbours 1 P at 1.53 Å, 3 Sr at 2.49–2.82 Å
O ×2 at 0.2181 0.8901 0.9253; neighbours 1 P at 1.53 Å, 3 Sr at 2.54–2.78 Å
O ×2 at 0.8226 0.8300 0.1221; neighbours 1 P at 1.54 Å, 3 Sr at 2.46–2.68 Å
O ×2 at 0.6733 0.3330 0.8803; neighbours 1 P at 1.54 Å, 3 Sr at 2.49–2.69 Å
O ×2 at 0.4477 0.0811 0.8928; neighbours 1 P at 1.54 Å, 3 Sr at 2.56–2.64 Å
O ×2 at 0.0570 0.5823 0.1035; neighbours 1 P at 1.54 Å, 3 Sr at 2.52–2.58 Å
Volume 659.5 Å³ per formula unit, formation energy −95.84 eV per formula unit

---

Sr8MgP4I4O16
Space group P1 (No. 1), 33 atoms in the conventional cell
Cell: a = 8.537 Å, b = 9.273 Å, c = 9.625 Å, α = 62.87 °, β = 89.43 °, γ = 88.99 °
Sr ×1 at 0.1913 0.1006 0.8282; neighbours 6 O at 2.40–3.01 Å, 2 I at 3.25–3.53 Å
Sr ×1 at 0.6515 0.2041 0.2752; neighbours 3 O at 2.48–2.58 Å, 3 I at 3.25–3.40 Å
Sr ×1 at 0.8253 0.9451 0.1098; neighbours 7 O at 2.48–2.97 Å, 2 I at 3.71–4.23 Å
Sr ×1 at 0.3249 0.5895 0.8471; neighbours 6 O at 2.51–2.85 Å, 2 I at 3.53–3.93 Å
Sr ×1 at 0.1484 0.2865 0.2167; neighbours 5 O at 2.52–2.79 Å, 2 I at 3.31–3.34 Å
Sr ×1 at 0.6770 0.2697 0.7249; neighbours 5 O at 2.52–3.10 Å, 2 I at 3.38–3.55 Å
Sr ×1 at 0.8431 0.7175 0.7770; neighbours 6 O at 2.47–3.18 Å, 3 I at 3.36–3.46 Å
Sr ×1 at 0.3398 0.7883 0.2183; neighbours 5 O at 2.49–2.74 Å, 2 I at 3.29–3.36 Å
Mg ×1 at 0.7454 0.5558 0.2392; neighbours 2 O at 2.03 Å
P ×1 at 0.4249 0.2057 0.0249; neighbours 4 O at 1.53–1.55 Å
P ×1 at 0.9226 0.3175 0.9487; neighbours 4 O at 1.53–1.56 Å
P ×1 at 0.5679 0.8361 0.9422; neighbours 4 O at 1.52–1.57 Å
P ×1 at 0.0769 0.7149 0.0297; neighbours 4 O at 1.53 Å
I ×1 at 0.5954 0.7983 0.4772; neighbours 5 Sr at 3.36–3.93 Å
I ×1 at 0.0958 0.6734 0.5147; neighbours 4 Sr at 3.29–4.23 Å
I ×1 at 0.3873 0.2408 0.5029; neighbours 4 Sr at 3.25–3.38 Å
I ×1 at 0.9349 0.1041 0.5414; neighbours 5 Sr at 3.34–3.55 Å
O ×1 at 0.4116 0.2949 0.8456; neighbours 1 P at 1.54 Å, 3 Sr at 2.59–2.82 Å
O ×1 at 0.8941 0.2117 0.1273; neighbours 1 P at 1.56 Å, 3 Sr at 2.48–2.63 Å
O ×1 at 0.6067 0.7540 0.1216; neighbours 1 P at 1.57 Å, 1 Mg at 2.03 Å, 2 Sr at 2.52–2.56 Å
O ×1 at 0.1072 0.7747 0.8549; neighbours 1 P at 1.53 Å, 3 Sr at 2.52–3.01 Å
O ×1 at 0.4036 0.9069 0.9282; neighbours 1 P at 1.52 Å, 2 Sr at 2.40–2.55 Å
O ×1 at 0.9066 0.6561 0.0650; neighbours 1 P at 1.54 Å, 1 Mg at 2.04 Å, 2 Sr at 2.62–2.97 Å
O ×1 at 0.5816 0.1132 0.0742; neighbours 1 P at 1.53 Å, 3 Sr at 2.51–3.10 Å
O ×1 at 0.0724 0.4118 0.9324; neighbours 1 P at 1.53 Å, 3 Sr at 2.52–3.18 Å
O ×1 at 0.7836 0.4290 0.8659; neighbours 1 P at 1.53 Å, 2 Sr at 2.47–2.60 Å
O ×1 at 0.2851 0.0921 0.0962; neighbours 1 P at 1.54 Å, 3 Sr at 2.55–2.79 Å
O ×1 at 0.1987 0.5839 0.1245; neighbours 1 P at 1.53 Å, 3 Sr at 2.53–2.85 Å
O ×1 at 0.6941 0.9646 0.8621; neighbours 1 P at 1.54 Å, 3 Sr at 2.52–3.02 Å
O ×1 at 0.0902 0.8584 0.0687; neighbours 1 P at 1.54 Å, 3 Sr at 2.48–2.54 Å
O ×1 at 0.5739 0.7099 0.8817; neighbours 1 P at 1.53 Å, 2 Sr at 2.49–2.51 Å
O ×1 at 0.9354 0.1956 0.8797; neighbours 1 P at 1.55 Å, 3 Sr at 2.47–2.58 Å
O ×1 at 0.4171 0.3313 0.0896; neighbours 1 P at 1.55 Å, 3 Sr at 2.54–2.58 Å
Volume 678.0 Å³ per formula unit, formation energy −94.76 eV per formula unit

---

MnI2O4
Space group P2_1/c (No. 14), 14 atoms in the conventional cell
Cell: a = 6.185 Å, b = 6.604 Å, c = 5.877 Å, β = 114.51 °
Mn ×2 at 0.0000 0.5000 0.5000; neighbours 4 O at 1.84–1.88 Å
I ×4 at 0.3576 0.9633 0.6412; neighbours 2 O at 2.02–2.06 Å, 1 I at 2.92 Å
O ×4 at 0.0811 0.6126 0.8195; neighbours 1 Mn at 1.88 Å, 1 I at 2.02 Å
O ×4 at 0.3140 0.4675 0.5612; neighbours 1 Mn at 1.84 Å, 1 I at 2.06 Å
Volume 109.2 Å³ per formula unit, formation energy −3.55 eV per formula unit